Crystal structures (computed, from a machine-learned potential, ±5 kJ/mol per atom)

### CaMn3V4O12
Space group P1 (No. 1), 40 atoms in the conventional cell
Cell: a = 7.394 Å, b = 7.406 Å, c = 7.414 Å, α = 90.15 °, β = 90.17 °, γ = 90.15 °
Ca ×1; neighbours 12 O at 2.52–2.73 Å
Ca ×1; neighbours 12 O at 2.50–2.75 Å
Mn ×1; neighbours 6 O at 2.10–2.34 Å
Mn ×1; neighbours 6 O at 2.09–2.36 Å
Mn ×1; neighbours 6 O at 2.08–2.39 Å
Mn ×1; neighbours 6 O at 2.07–2.41 Å
Mn ×1; neighbours 6 O at 2.07–2.42 Å
Mn ×1; neighbours 6 O at 2.09–2.33 Å
V ×1; neighbours 6 O at 1.80–2.02 Å
V ×1; neighbours 6 O at 1.79–2.06 Å
V ×1; neighbours 6 O at 1.83–2.05 Å
V ×1; neighbours 6 O at 1.85–2.06 Å
V ×1; neighbours 6 O at 1.76–2.03 Å
V ×1; neighbours 6 O at 1.76–2.03 Å
V ×1; neighbours 6 O at 1.78–2.04 Å
V ×1; neighbours 6 O at 1.77–2.04 Å
O ×1; neighbours 2 V at 1.95–1.98 Å, 2 Mn at 2.12–2.36 Å, 1 Ca at 2.67 Å
O ×1; neighbours 2 V at 1.97–1.99 Å, 2 Mn at 2.11–2.33 Å, 1 Ca at 2.73 Å
O ×1; neighbours 2 V at 1.87–1.95 Å, 1 Mn at 2.14 Å, 1 Ca at 2.56 Å
O ×1; neighbours 2 V at 1.90–1.92 Å, 1 Mn at 2.11 Å, 1 Ca at 2.53 Å
O ×1; neighbours 2 V at 1.85–2.03 Å, 2 Mn at 2.15–2.34 Å, 1 Ca at 2.75 Å
O ×1; neighbours 2 V at 1.83–2.03 Å, 2 Mn at 2.15–2.39 Å, 1 Ca at 2.66 Å
O ×1; neighbours 2 V at 1.89–1.93 Å, 1 Mn at 2.07 Å, 1 Ca at 2.53 Å
O ×1; neighbours 2 V at 1.90 Å, 1 Mn at 2.07 Å, 1 Ca at 2.51 Å
O ×1; neighbours 2 V at 1.76–2.04 Å, 1 Mn at 2.14 Å, 1 Ca at 2.67 Å
O ×1; neighbours 2 V at 1.76–2.04 Å, 1 Mn at 2.13 Å, 1 Ca at 2.62 Å
O ×1; neighbours 2 V at 1.94–2.00 Å, 2 Mn at 2.09–2.36 Å, 1 Ca at 2.68 Å
O ×1; neighbours 2 V at 1.92–2.01 Å, 2 Mn at 2.10–2.41 Å, 1 Ca at 2.66 Å
O ×1; neighbours 2 V at 1.89–1.93 Å, 1 Mn at 2.12 Å, 1 Ca at 2.54 Å
O ×1; neighbours 2 V at 1.80–2.01 Å, 1 Mn at 2.15 Å, 1 Ca at 2.56 Å
O ×1; neighbours 2 V at 1.93–1.99 Å, 2 Mn at 2.13–2.42 Å, 1 Ca at 2.61 Å
O ×1; neighbours 2 V at 1.92–2.01 Å, 2 Mn at 2.12–2.39 Å, 1 Ca at 2.61 Å
O ×1; neighbours 2 V at 1.78–2.05 Å, 1 Mn at 2.13 Å, 1 Ca at 2.58 Å
O ×1; neighbours 2 V at 1.77–2.06 Å, 1 Mn at 2.14 Å, 1 Ca at 2.59 Å
O ×1; neighbours 2 V at 1.96–2.02 Å, 2 Mn at 2.09–2.31 Å, 1 Ca at 2.68 Å
O ×1; neighbours 2 V at 1.92–2.06 Å, 2 Mn at 2.10–2.32 Å, 1 Ca at 2.70 Å
O ×1; neighbours 2 V at 1.88–1.93 Å, 1 Mn at 2.08 Å, 1 Ca at 2.50 Å
O ×1; neighbours 2 V at 1.79–2.00 Å, 1 Mn at 2.13 Å, 1 Ca at 2.52 Å
O ×1; neighbours 2 V at 1.92–1.97 Å, 2 Mn at 2.10–2.34 Å, 1 Ca at 2.65 Å
O ×1; neighbours 2 V at 1.91–1.98 Å, 2 Mn at 2.12–2.33 Å, 1 Ca at 2.68 Å
Volume 203.0 Å³ per formula unit, formation energy -4799 kJ/mol

---

### DyFe6Sn4Ge2
Space group P6/mmm (No. 191), 13 atoms in the conventional cell
Cell: a = 5.276 Å, c = 8.654 Å
Dy ×1; neighbours 2 Sn at 2.91 Å, 6 Ge at 3.05 Å, 12 Fe at 3.32 Å
Fe ×6; neighbours 2 Ge at 2.53 Å, 4 Fe at 2.64 Å, 4 Sn at 2.76–2.78 Å, 2 Dy at 3.32 Å
Sn ×2; neighbours 6 Fe at 2.76 Å, 9 Sn at 3.05–3.36 Å
Sn ×2; neighbours 6 Fe at 2.78 Å, 7 Sn at 2.83–3.36 Å, 1 Dy at 2.91 Å
Ge ×2; neighbours 6 Fe at 2.53 Å, 3 Dy at 3.05 Å
Volume 208.6 Å³ per formula unit, formation energy -283 kJ/mol
Same arrangement of atoms: YMn6Sn4Ge2, SmMn6Sn4Ge2, ScMn6Sn4Ge2, ErFe6Sn4Ge2

---

### Pb5Hf4TiO15
Space group P1 (No. 1), 25 atoms in the conventional cell
Cell: a = 7.517 Å, b = 7.658 Å, c = 9.106 Å, α = 110.09 °, β = 105.00 °, γ = 104.13 °
Hf ×1; neighbours 5 O at 1.96–2.11 Å
Hf ×1; neighbours 6 O at 2.02–2.36 Å
Hf ×1; neighbours 5 O at 1.94–2.08 Å
Hf ×1; neighbours 6 O at 2.06–2.13 Å
Ti ×1; neighbours 5 O at 1.80–2.09 Å
Pb ×1; neighbours 4 O at 2.19–2.92 Å
Pb ×1; neighbours 3 O at 2.12–2.25 Å
Pb ×1; neighbours 4 O at 2.23–3.03 Å
Pb ×1; neighbours 5 O at 2.22–2.95 Å
Pb ×1; neighbours 5 O at 2.24–2.93 Å
O ×1; neighbours 1 Ti at 1.94 Å, 1 Hf at 2.13 Å, 1 Pb at 2.28 Å
O ×1; neighbours 1 Hf at 2.05 Å, 2 Pb at 2.20–2.26 Å
O ×1; neighbours 1 Hf at 2.04 Å, 2 Pb at 2.22–2.25 Å
O ×1; neighbours 2 Hf at 2.06–2.13 Å, 1 Pb at 2.24 Å
O ×1; neighbours 1 Ti at 1.83 Å, 1 Hf at 2.05 Å, 1 Pb at 2.92 Å
O ×1; neighbours 2 Hf at 2.06–2.10 Å, 1 Ti at 2.09 Å, 1 Pb at 2.93 Å
O ×1; neighbours 2 Hf at 2.02–2.07 Å, 1 Pb at 2.33 Å
O ×1; neighbours 1 Ti at 1.80 Å, 1 Hf at 2.02 Å, 1 Pb at 2.95 Å
O ×1; neighbours 1 Hf at 1.96 Å, 2 Pb at 2.25–2.31 Å
O ×1; neighbours 2 Hf at 2.09 Å, 1 Pb at 2.36 Å
O ×1; neighbours 2 Hf at 2.00 Å, 2 Pb at 2.52–3.03 Å
O ×1; neighbours 1 Hf at 1.94 Å, 2 Pb at 2.12–2.70 Å
O ×1; neighbours 2 Hf at 2.04–2.10 Å, 1 Pb at 2.23 Å
O ×1; neighbours 1 Ti at 1.96 Å, 1 Hf at 2.08 Å, 1 Pb at 2.19 Å
O ×1; neighbours 2 Hf at 2.11–2.36 Å, 2 Pb at 2.24–2.29 Å
Volume 442.4 Å³ per formula unit, formation energy -6142 kJ/mol

---

### BaNdZr4O12
Space group P1 (No. 1), 18 atoms in the conventional cell
Cell: a = 5.848 Å, b = 5.928 Å, c = 7.908 Å, α = 86.94 °, β = 87.72 °, γ = 89.91 °
Ba ×1; neighbours 11 O at 2.60–3.25 Å
Nd ×1; neighbours 9 O at 2.33–2.76 Å
Zr ×1; neighbours 6 O at 2.01–2.20 Å
Zr ×1; neighbours 6 O at 1.98–2.30 Å
Zr ×1; neighbours 6 O at 1.98–2.28 Å
Zr ×1; neighbours 6 O at 2.01–2.21 Å
O ×1; neighbours 2 Zr at 2.06–2.12 Å, 1 Nd at 2.47 Å, 1 Ba at 3.05 Å
O ×1; neighbours 2 Zr at 2.08–2.12 Å, 1 Nd at 2.57 Å, 1 Ba at 2.99 Å
O ×1; neighbours 2 Zr at 1.98 Å, 1 Ba at 2.60 Å
O ×1; neighbours 2 Zr at 2.28–2.30 Å, 1 Nd at 2.72 Å, 1 Ba at 2.89 Å
O ×1; neighbours 2 Zr at 2.20–2.21 Å, 1 Nd at 2.58 Å, 1 Ba at 2.72 Å
O ×1; neighbours 2 Zr at 2.01 Å, 1 Nd at 2.56 Å, 1 Ba at 3.25 Å
O ×1; neighbours 2 Zr at 2.04–2.07 Å, 1 Nd at 2.51 Å
O ×1; neighbours 2 Zr at 2.24–2.29 Å, 1 Nd at 2.76 Å, 1 Ba at 3.02 Å
O ×1; neighbours 2 Zr at 2.04–2.06 Å, 2 Ba at 2.74–3.12 Å
O ×1; neighbours 2 Zr at 2.04–2.07 Å, 1 Nd at 2.33 Å
O ×1; neighbours 2 Zr at 2.03 Å, 2 Ba at 2.73–3.21 Å
O ×1; neighbours 2 Zr at 2.03–2.11 Å, 1 Nd at 2.39 Å
Volume 273.5 Å³ per formula unit, formation energy -5383 kJ/mol

Crystal structures (±3 kJ/mol per atom)

CaV2O5
Space group Cmcm (No. 63), 32 atoms in the conventional cell
Cell: a = 3.750 Å, b = 10.993 Å, c = 11.144 Å
Ca ×4; neighbours 6 O at 2.22–2.44 Å
V ×8; neighbours 5 O at 1.62–1.99 Å
O ×4; neighbours 2 V at 1.95 Å, 2 Ca at 2.22 Å
O ×8; neighbours 3 V at 1.95–1.99 Å, 1 Ca at 2.44 Å
O ×8; neighbours 1 V at 1.62 Å, 1 Ca at 2.31 Å
Volume 114.9 Å³ per formula unit, formation energy -2144 kJ/mol

CaV2O2
Space group I4_122 (No. 98), 40 atoms in the conventional cell
Cell: a = 7.654 Å, c = 8.633 Å
Ca ×8; neighbours 6 O at 2.34–2.68 Å
V ×8; neighbours 4 O at 2.09 Å, 4 V at 2.30–2.61 Å
V ×8; neighbours 2 O at 2.05 Å, 3 V at 2.30–2.41 Å
O ×16; neighbours 3 V at 2.05–2.10 Å, 3 Ca at 2.34–2.68 Å
Volume 63.2 Å³ per formula unit, formation energy -838 kJ/mol

CaV2O6
Space group Pc (No. 7), 18 atoms in the conventional cell
Cell: a = 6.208 Å, b = 5.977 Å, c = 8.843 Å, β = 132.88 °
Ca ×2; neighbours 8 O at 2.34–2.68 Å
V ×2; neighbours 5 O at 1.61–2.25 Å
V ×2; neighbours 4 O at 1.67–1.76 Å
O ×2; neighbours 2 V at 1.69–2.25 Å, 1 Ca at 2.46 Å
O ×2; neighbours 1 V at 1.67 Å, 2 Ca at 2.48–2.68 Å
O ×2; neighbours 1 V at 1.61 Å, 1 Ca at 2.38 Å
O ×2; neighbours 1 V at 1.67 Å, 2 Ca at 2.44–2.65 Å
O ×2; neighbours 2 V at 1.76–1.88 Å, 1 Ca at 2.34 Å
O ×2; neighbours 2 V at 1.76–1.89 Å, 1 Ca at 2.42 Å
Volume 120.2 Å³ per formula unit, formation energy -2289 kJ/mol

Polymorphs of CaV4O10 (±2 kcal/mol)

1) Amm2, 222.6 Å³ per formula unit, energy above the lowest 18.6 kcal/mol
   Ca: 6 O at 2.22–2.46 Å
   V: 5 O at 1.57–1.99 Å
   O: 1 to 3 V at 1.57–1.99 Å, 0 to 2 Ca at 2.22–2.46 Å
2) Pmm2, 191.7 Å³ per formula unit, energy above the lowest 0.0 kcal/mol
   Ca: 8 O at 2.31–2.50 Å
   V: 5 O at 1.58–2.00 Å
   O: 1 to 3 V at 1.58–2.00 Å, 0 to 2 Ca at 2.31–2.50 Å

Polymorphs of CaMg14V

a) P-6m2, 370.1 Å³ per formula unit, relative energy 0.0 kcal/mol
   Ca: 12 Mg at 3.23–3.28 Å
   Mg: 10 to 12 Mg at 3.07–3.32 Å, 0 to 2 Ca at 3.23–3.28 Å, 0 to 2 V at 3.04–3.23 Å
   V: 12 Mg at 3.04–3.23 Å
b) Amm2, 370.3 Å³ per formula unit, relative energy 0.6 kcal/mol
   Ca: 2 V at 3.20 Å, 10 Mg at 3.23 Å
   Mg: 8 to 12 Mg at 3.10–3.31 Å, 0 to 2 V at 3.04–3.33 Å, 0 to 2 Ca at 3.23 Å
   V: 10 Mg at 3.04–3.33 Å, 2 Ca at 3.20 Å

Polymorphs of CaV6O11F (±12 kJ/mol)

A) P1, 215.4 Å³ per formula unit, energy above the lowest 0.0 kJ/mol
   Ca: 6 O at 2.28–2.92 Å, 2 F at 2.35–2.41 Å
   V: 4 to 6 O at 1.68–2.25 Å, 1 to 3 V at 2.76–2.84 Å, 0 to 1 F at 1.99–2.43 Å
   O: 2 to 3 V at 1.68–2.25 Å, 0 to 2 Ca at 2.28–2.92 Å
   F: 2 V at 1.99–2.43 Å, 2 Ca at 2.35–2.41 Å

B) P1, 216.0 Å³ per formula unit, energy above the lowest 76.3 kJ/mol
   Ca: 8 O at 2.14–3.02 Å
   V: 5 to 6 O at 1.69–2.13 Å, 0 to 1 F at 1.97–1.99 Å, 0 to 2 V at 2.74–2.87 Å
   O: 2 to 3 V at 1.69–2.13 Å, 0 to 2 Ca at 2.14–3.02 Å
   F: 2 V at 1.97–1.99 Å

C) P1, 215.4 Å³ per formula unit, energy above the lowest 83.2 kJ/mol
   Ca: 7 O at 2.11–2.95 Å, 1 F at 2.20 Å
   V: 5 to 6 O at 1.75–2.22 Å, 0 to 1 F at 2.03–2.05 Å, 0 to 2 V at 2.57–2.83 Å
   O: 2 to 3 V at 1.75–2.22 Å, 0 to 2 Ca at 2.11–2.95 Å
   F: 2 V at 2.03–2.05 Å, 1 Ca at 2.20 Å

D) P1, 235.3 Å³ per formula unit, energy above the lowest 111.5 kJ/mol
   Ca: 7 O at 2.20–3.02 Å, 1 F at 2.72 Å
   V: 4 to 6 O at 1.63–2.14 Å, 0 to 1 V at 2.77–2.79 Å, 0 to 1 F at 1.95–2.05 Å
   O: 2 to 3 V at 1.63–2.14 Å, 0 to 2 Ca at 2.20–3.02 Å
   F: 2 V at 1.95–2.05 Å, 1 Ca at 2.72 Å

Crystal structures (±0.03 eV/atom)

### CaV2O4
Space group P2_1/m (No. 11), 28 atoms in the conventional cell
Cell: a = 5.114 Å, b = 11.065 Å, c = 5.866 Å, β = 90.72 °
Ca ×2 at 0.6563 0.7500 0.7568; neighbours 6 O at 2.31–2.39 Å
Ca ×2 at 0.9664 0.2500 0.7402; neighbours 6 O at 2.31–2.39 Å
V ×4 at 0.9897 0.4895 0.2502; neighbours 6 O at 1.97–2.11 Å
V ×2 at 0.5000 0.5000 0.5000; neighbours 6 O at 1.99–2.08 Å
V ×2 at 0.5000 0.0000 0.0000; neighbours 6 O at 1.99–2.08 Å
O ×4 at 0.6567 0.4008 0.2513; neighbours 3 V at 1.97–2.00 Å, 1 Ca at 2.31 Å
O ×4 at 0.3202 0.5885 0.2485; neighbours 3 V at 1.99–2.01 Å, 1 Ca at 2.31 Å
O ×4 at 0.8379 0.6041 0.5030; neighbours 3 V at 1.98–2.11 Å, 2 Ca at 2.38 Å
O ×4 at 0.8385 0.8966 0.0105; neighbours 3 V at 2.03–2.08 Å, 2 Ca at 2.38 Å
Volume 83.0 Å³ per formula unit, formation energy -2.811 eV/atom

### Ca3V10O25
Space group P1 (No. 1), 76 atoms in the conventional cell
Cell: a = 6.177 Å, b = 9.041 Å, c = 17.736 Å, α = 81.79 °, β = 88.02 °, γ = 77.56 °
Ca: neighbours 6 to 7 O at 2.25–2.74 Å
V: neighbours 6 O at 1.62–2.41 Å
O: neighbours 1 to 4 V at 1.62–2.41 Å, 0 to 2 Ca at 2.25–2.74 Å
Volume 478.7 Å³ per formula unit, formation energy -2.627 eV/atom

### CaV2O4
Space group P2/c (No. 13), 28 atoms in the conventional cell
Cell: a = 5.866 Å, b = 5.110 Å, c = 12.431 Å, β = 117.09 °
Ca ×2 at 0.0000 0.6565 0.2500; neighbours 6 O at 2.31–2.39 Å
Ca ×2 at 0.5000 0.9664 0.7500; neighbours 6 O at 2.31–2.39 Å
V ×4 at 0.2402 0.9894 0.9894; neighbours 6 O at 1.96–2.10 Å
V ×2 at 0.0000 0.5000 0.0000; neighbours 6 O at 1.98–2.08 Å
V ×2 at 0.5000 0.5000 0.0000; neighbours 6 O at 1.99–2.08 Å
O ×4 at 0.1544 0.6564 0.9006; neighbours 3 V at 1.96–2.00 Å, 1 Ca at 2.31 Å
O ×4 at 0.3344 0.3202 0.0884; neighbours 3 V at 1.98–2.01 Å, 1 Ca at 2.31 Å
O ×4 at 0.1109 0.8387 0.1035; neighbours 3 V at 2.04–2.08 Å, 2 Ca at 2.38 Å
O ×4 at 0.3965 0.1619 0.8960; neighbours 3 V at 1.98–2.10 Å, 2 Ca at 2.38 Å
Volume 82.9 Å³ per formula unit, formation energy -2.811 eV/atom

### Ca3V2O8
Space group R-3 (No. 148), 39 atoms in the conventional cell
Cell: a = 5.485 Å, c = 18.879 Å
Ca ×6 at 0.0000 0.0000 0.1967; neighbours 7 O at 2.28–2.47 Å
Ca ×3 at 0.6667 0.3333 0.3333; neighbours 6 O at 2.50 Å
V ×6 at 0.3333 0.6667 0.0726; neighbours 4 O at 1.67–1.73 Å
O ×18 at 0.6698 0.7676 0.1011; neighbours 1 V at 1.73 Å, 3 Ca at 2.42–2.50 Å
O ×6 at 0.0000 0.0000 0.3176; neighbours 1 V at 1.67 Å, 1 Ca at 2.28 Å
Volume 163.9 Å³ per formula unit, formation energy -3.028 eV/atom

### Ca2V2O9
Space group C2/c (No. 15), 52 atoms in the conventional cell
Cell: a = 15.365 Å, b = 6.554 Å, c = 8.398 Å, β = 113.90 °
Ca ×8 at 0.7752 0.0908 0.2018; neighbours 8 O at 2.31–2.97 Å
V ×8 at 0.8798 0.3844 0.6473; neighbours 4 O at 1.66–1.78 Å
O ×4 at 0.0000 0.4695 0.7500; neighbours 2 V at 1.78 Å
O ×8 at 0.8521 0.2197 0.7746; neighbours 1 V at 1.69 Å, 2 Ca at 2.31–2.39 Å
O ×8 at 0.8572 0.2800 0.4542; neighbours 1 V at 1.66 Å, 2 Ca at 2.34–2.80 Å
O ×8 at 0.7976 0.5773 0.6066; neighbours 1 V at 1.72 Å, 3 Ca at 2.37–2.55 Å
O ×8 at 0.0355 0.8996 0.8163; neighbours 1 O at 1.20 Å, 1 Ca at 2.97 Å
Volume 193.3 Å³ per formula unit, formation energy -2.441 eV/atom

### Ca2V2O7
Space group P-1 (No. 2), 22 atoms in the conventional cell
Cell: a = 6.644 Å, b = 6.893 Å, c = 6.996 Å, α = 86.00 °, β = 63.81 °, γ = 83.37 °
Ca ×2 at 0.2675 0.5607 0.2632; neighbours 7 O at 2.31–2.91 Å
Ca ×2 at 0.7413 0.8394 0.3265; neighbours 7 O at 2.30–2.45 Å
V ×2 at 0.7248 0.9464 0.8446; neighbours 5 O at 1.65–2.04 Å, 1 V at 2.86 Å
V ×2 at 0.1952 0.6665 0.7686; neighbours 4 O at 1.69–1.74 Å
O ×2 at 0.7488 0.7833 0.6723; neighbours 1 V at 1.65 Å, 2 Ca at 2.39–2.44 Å
O ×2 at 0.3581 0.8207 0.5790; neighbours 1 V at 1.69 Å, 2 Ca at 2.39–2.42 Å
O ×2 at 0.3424 0.5536 0.8981; neighbours 1 V at 1.70 Å, 2 Ca at 2.38 Å
O ×2 at 0.8959 0.1239 0.7315; neighbours 1 V at 1.68 Å, 2 Ca at 2.30 Å
O ×2 at 0.0496 0.2000 0.0600; neighbours 2 V at 1.74–2.04 Å, 1 Ca at 2.45 Å
O ×2 at 0.4673 0.1049 0.8702; neighbours 2 V at 1.87 Å, 2 Ca at 2.33–2.91 Å
O ×2 at 0.1320 0.4931 0.6402; neighbours 1 V at 1.74 Å, 3 Ca at 2.38–2.50 Å
Volume 142.8 Å³ per formula unit, formation energy -2.933 eV/atom